# Relaxed crystal structures (computed, machine-learned potential, ±1.2 kcal/mol per atom)

### MgFe4Ti2O8
Space group P1 (No. 1), 15 atoms in the conventional cell
Cell: a = 5.357 Å, b = 5.954 Å, c = 6.145 Å, α = 61.14 °, β = 83.21 °, γ = 89.90 °
Mg ×1 at 0.9761 0.7323 0.0576; neighbours 6 O at 2.02–2.29 Å
Ti ×1 at 0.4819 0.0110 0.0095; neighbours 6 O at 1.98–2.09 Å
Ti ×1 at 0.4970 0.4992 0.0185; neighbours 6 O at 1.88–2.13 Å
Fe ×1 at 0.7343 0.0072 0.4728; neighbours 3 O at 1.88–2.05 Å, 1 Fe at 2.65 Å
Fe ×1 at 0.9736 0.2892 0.9571; neighbours 6 O at 2.01–2.24 Å
Fe ×1 at 0.3878 0.4944 0.5476; neighbours 4 O at 1.91–2.21 Å
Fe ×1 at 0.2359 0.9790 0.5420; neighbours 3 O at 1.86–2.00 Å, 1 Fe at 2.65 Å
O ×1 at 0.6832 0.8424 0.8248; neighbours 1 Fe at 1.88 Å, 2 Ti at 1.99–2.06 Å, 1 Mg at 2.14 Å
O ×1 at 0.2982 0.6494 0.2157; neighbours 1 Fe at 1.91 Å, 1 Mg at 2.02 Å, 2 Ti at 2.03–2.07 Å
O ×1 at 0.7803 0.9408 0.1894; neighbours 2 Fe at 1.95–2.05 Å, 1 Ti at 1.98 Å, 1 Mg at 2.02 Å
O ×1 at 0.7551 0.3929 0.2220; neighbours 1 Ti at 1.88 Å, 2 Fe at 2.05–2.22 Å, 1 Mg at 2.06 Å
O ×1 at 0.1902 0.6185 0.8041; neighbours 3 Fe at 1.96–2.21 Å, 1 Ti at 2.13 Å, 1 Mg at 2.19 Å
O ×1 at 0.2082 0.1079 0.7889; neighbours 3 Fe at 2.00–2.19 Å, 1 Ti at 2.01 Å, 1 Mg at 2.29 Å
O ×1 at 0.6373 0.3862 0.7805; neighbours 2 Fe at 1.95–2.15 Å, 2 Ti at 1.96–2.09 Å
O ×1 at 0.2860 0.1747 0.1945; neighbours 2 Fe at 1.86–2.24 Å, 2 Ti at 1.97–2.03 Å
Volume 170.1 Å³ per formula unit, formation energy -733 kcal/mol

### Na3RuO4
Space group C2/m (No. 12), 64 atoms in the conventional cell
Cell: a = 10.937 Å, b = 12.729 Å, c = 5.658 Å, β = 109.76 °
Na ×4 at 0.5000 0.1245 0.5000; neighbours 6 O at 2.32–2.40 Å
Na ×4 at 0.7500 0.2500 0.5000; neighbours 6 O at 2.28–2.38 Å
Na ×8 at 0.2447 0.8753 0.0186; neighbours 6 O at 2.25–2.62 Å
Na ×2 at 0.5000 0.5000 0.0000; neighbours 6 O at 2.30–2.39 Å
Na ×4 at 0.5000 0.2436 0.0000; neighbours 6 O at 2.25–2.58 Å
Na ×2 at 0.5000 0.0000 0.0000; neighbours 6 O at 2.26–2.77 Å
Ru ×4 at 0.5000 0.3729 0.5000; neighbours 6 O at 1.87–2.11 Å
Ru ×4 at 0.2542 0.0000 0.5249; neighbours 6 O at 1.87–2.12 Å
O ×4 at 0.1117 0.0000 0.7020; neighbours 3 Ru at 2.11 Å, 3 Na at 2.39–2.47 Å
O ×8 at 0.6023 0.2735 0.7226; neighbours 1 Ru at 1.87 Å, 5 Na at 2.25–2.62 Å
O ×4 at 0.6548 0.0000 0.7009; neighbours 1 Ru at 1.87 Å, 5 Na at 2.25–2.77 Å
O ×8 at 0.1217 0.8883 0.3101; neighbours 2 Ru at 1.98–2.10 Å, 4 Na at 2.28–2.58 Å
O ×8 at 0.6465 0.1074 0.2685; neighbours 1 Ru at 1.89 Å, 5 Na at 2.26–2.50 Å
Volume 92.7 Å³ per formula unit, formation energy -283 kcal/mol

### CeGaSi
Space group I4_1md (No. 109), 12 atoms in the conventional cell
Cell: a = 4.216 Å, c = 14.307 Å
Ce ×4 at 0.5000 0.5000 0.0826; neighbours 6 Si at 3.18–3.21 Å, 6 Ga at 3.19–3.21 Å, 8 Ce at 4.15–4.22 Å
Ga ×4 at 0.0000 0.0000 0.1656; neighbours 3 Si at 2.39–2.42 Å, 6 Ce at 3.19–3.21 Å
Si ×4 at 0.5000 0.5000 0.4988; neighbours 3 Ga at 2.39–2.42 Å, 6 Ce at 3.18–3.21 Å
Volume 63.6 Å³ per formula unit, formation energy -55 kcal/mol

### RuPd
Space group P-6m2 (No. 187), 2 atoms in the conventional cell
Cell: a = 2.707 Å, c = 4.419 Å
Pd ×1 at 0.6667 0.3333 0.5000; neighbours 6 Ru at 2.71 Å, 6 Pd at 2.71 Å
Ru ×1 at 0.3333 0.6667 0.0000; neighbours 6 Pd at 2.71 Å, 6 Ru at 2.71 Å
Volume 28.0 Å³ per formula unit, formation energy 10 kcal/mol

### K3Mn
Space group Pm-3m (No. 221), 4 atoms in the conventional cell
Cell: a = 5.896 Å
K ×3 at 0.0000 0.5000 0.5000; neighbours 8 K at 4.17 Å, 4 Mn at 4.17 Å
Mn ×1 at 0.0000 0.0000 0.0000; neighbours 12 K at 4.17 Å
Volume 205.0 Å³ per formula unit, formation energy 42 kcal/mol

### BaCdO3
Space group Pm-3m (No. 221), 5 atoms in the conventional cell
Cell: a = 4.207 Å
Ba ×1 at 0.0000 0.0000 0.0000; neighbours 12 O at 2.98 Å
Cd ×1 at 0.5000 0.5000 0.5000; neighbours 6 O at 2.10 Å
O ×3 at 0.5000 0.5000 0.0000; neighbours 2 Cd at 2.10 Å, 4 Ba at 2.98 Å
Volume 74.5 Å³ per formula unit, formation energy -162 kcal/mol